# Crystal structures of ThAs (computed, from a machine-learned potential, ±7 meV/atom)

1) Pm-3m, 47.4 Å³ per formula unit, relative energy 297 meV/atom
   Th: 8 As at 3.13 Å, 18 Th at 3.62–5.12 Å
   As: 8 Th at 3.13 Å

2) Fm-3m, 52.8 Å³ per formula unit, relative energy 0 meV/atom
   Th: 6 As at 2.98 Å, 12 Th at 4.21 Å
   As: 6 Th at 2.98 Å

# Crystal structures of ThAu3

a) P6_3/mmc, 84.1 Å³ per formula unit, relative energy 0 meV/atom; a = 6.437 Å, c = 4.689 Å
   Th (0.333, 0.667, 0.750): 12 Au at 3.09–3.22 Å, 8 Th at 4.39–4.69 Å
   Au (0.153, 0.306, 0.250): 6 Au at 2.90–2.95 Å, 4 Th at 3.09–3.22 Å
b) Fm-3m, 83.5 Å³ per formula unit, relative energy 2 meV/atom; a = 6.939 Å
   Th (0.000, 0.000, 0.500): 14 Au at 3.00–3.47 Å, 12 Th at 4.91 Å
   Au (0.250, 0.250, 0.750): 4 Au at 3.00 Å, 4 Th at 3.00 Å
   Au (0.500, 0.000, 0.500): 8 Au at 3.00 Å, 6 Th at 3.47 Å

# Crystal structures of ThBr2 (±0.5 kcal/mol)

a) P-1, 91.8 Å³ per formula unit, relative energy 0.0 kcal/mol; a = 3.656 Å, b = 5.941 Å, c = 17.004 Å, α = 84.1 °, β = 89.9 °, γ = 90.0 °
   Th (0.755, 0.782, 0.808): 6 Br at 2.92–3.07 Å
   Th (0.744, 0.779, 0.308): 6 Br at 2.92–3.07 Å
   Br (0.746, 0.232, 0.058): 2 Th at 2.92 Å
   Br (0.757, 0.233, 0.558): 2 Th at 2.92 Å
   Br (0.256, 0.727, 0.666): 4 Th at 2.99–3.07 Å
   Br (0.756, 0.276, 0.834): 4 Th at 2.99–3.07 Å

b) I4_1/a, 99.7 Å³ per formula unit, relative energy 16.7 kcal/mol; a = 7.460 Å, c = 14.331 Å; origin choice 2
   Th (0.000, 0.000, 0.500): 4 Br at 2.88–2.92 Å
   Br (0.218, 0.905, 0.661): 2 Th at 2.88–2.92 Å